Crystal structures (computed, from a machine-learned potential, ±1.2 kcal/mol per atom)

### LiH8C4O5F9
Space group C2/c (No. 15), 216 atoms in the conventional cell
Cell: a = 25.511 Å, b = 11.206 Å, c = 7.832 Å, β = 102.32 °
Li ×8; neighbours 4 O at 1.91–1.97 Å
H ×8; neighbours 1 O at 0.99 Å
H ×8; neighbours 1 O at 0.97 Å
H ×8; neighbours 1 O at 0.97 Å
H ×8; neighbours 1 O at 0.98 Å
H ×8; neighbours 1 O at 0.97 Å
H ×8; neighbours 1 O at 0.99 Å
H ×8; neighbours 1 O at 0.96 Å
H ×8; neighbours 1 O at 1.00 Å
C ×8; neighbours 1 O at 1.35 Å, 3 C at 1.56 Å
C ×8; neighbours 3 F at 1.33 Å, 1 C at 1.56 Å
C ×8; neighbours 3 F at 1.33–1.34 Å, 1 C at 1.56 Å
C ×8; neighbours 3 F at 1.33 Å, 1 C at 1.56 Å
O ×8; neighbours 1 C at 1.35 Å
O ×8; neighbours 2 H at 0.97 Å, 1 Li at 1.94 Å
O ×8; neighbours 2 H at 0.96–1.00 Å, 1 Li at 1.95 Å
O ×8; neighbours 2 H at 0.97 Å, 1 Li at 1.97 Å
O ×8; neighbours 2 H at 0.97 Å, 1 Li at 1.91 Å
F ×8; neighbours 1 C at 1.33 Å
F ×8; neighbours 1 C at 1.33 Å
F ×8; neighbours 1 C at 1.33 Å
F ×8; neighbours 1 C at 1.34 Å
F ×8; neighbours 1 C at 1.33 Å
F ×8; neighbours 1 C at 1.34 Å
F ×8; neighbours 1 C at 1.34 Å
F ×8; neighbours 1 C at 1.33 Å
F ×8; neighbours 1 C at 1.33 Å
Volume 273.4 Å³ per formula unit, formation energy -907 kcal/mol

### MgH4C4S4O12F12
Space group P1 (No. 1), 37 atoms in the conventional cell
Cell: a = 5.073 Å, b = 8.032 Å, c = 12.237 Å, α = 91.41 °, β = 90.76 °, γ = 96.66 °
Mg ×1; neighbours 1 F at 1.84 Å, 4 O at 2.04–2.10 Å
H ×1; neighbours 1 O at 1.06 Å
H ×1; neighbours 1 O at 0.98 Å
H ×1; neighbours 1 O at 0.99 Å
H ×1; neighbours 1 O at 0.99 Å
C ×1; neighbours 2 F at 1.29 Å
C ×1; neighbours 3 F at 1.32 Å, 1 S at 1.83 Å
C ×1; neighbours 3 F at 1.32 Å, 1 S at 1.84 Å
C ×1; neighbours 3 F at 1.32 Å, 1 S at 1.84 Å
S ×1; neighbours 3 O at 1.44–1.66 Å
S ×1; neighbours 3 O at 1.42–1.47 Å, 1 C at 1.83 Å
S ×1; neighbours 3 O at 1.41–1.53 Å, 1 C at 1.84 Å
S ×1; neighbours 3 O at 1.41–1.54 Å, 1 C at 1.84 Å
O ×1; neighbours 1 H at 1.06 Å, 1 S at 1.62 Å, 1 Mg at 2.04 Å
O ×1; neighbours 1 S at 1.42 Å
O ×1; neighbours 1 H at 0.99 Å, 1 S at 1.53 Å
O ×1; neighbours 1 H at 0.99 Å, 1 S at 1.54 Å
O ×1; neighbours 1 H at 0.98 Å, 1 S at 1.66 Å, 1 Mg at 2.05 Å
O ×1; neighbours 1 S at 1.46 Å, 1 Mg at 2.10 Å
O ×1; neighbours 1 S at 1.42 Å
O ×1; neighbours 1 S at 1.42 Å
O ×1; neighbours 1 S at 1.44 Å
O ×1; neighbours 1 S at 1.47 Å, 1 Mg at 2.07 Å
O ×1; neighbours 1 S at 1.41 Å
O ×1; neighbours 1 S at 1.41 Å
F ×1; neighbours 1 C at 1.30 Å
F ×1; neighbours 1 C at 1.32 Å
F ×1; neighbours 1 C at 1.32 Å
F ×1; neighbours 1 C at 1.32 Å
F ×1; neighbours 1 Mg at 1.84 Å
F ×1; neighbours 1 C at 1.32 Å
F ×1; neighbours 1 C at 1.32 Å
F ×1; neighbours 1 C at 1.32 Å
F ×1; neighbours 1 C at 1.29 Å
F ×1; neighbours 1 C at 1.33 Å
F ×1; neighbours 1 C at 1.32 Å
F ×1; neighbours 1 C at 1.32 Å
Volume 495.0 Å³ per formula unit, formation energy -1244 kcal/mol

### MgH4C4S4O12F12
Space group P1 (No. 1), 37 atoms in the conventional cell
Cell: a = 5.527 Å, b = 7.918 Å, c = 11.174 Å, α = 92.67 °, β = 95.34 °, γ = 95.03 °
Mg ×1; neighbours 1 F at 1.92 Å, 2 O at 1.99 Å
H ×1; neighbours 1 F at 0.97 Å
H ×1; neighbours 1 O at 1.01 Å
H ×1; neighbours 1 O at 0.98 Å
H ×1; neighbours 1 O at 1.00 Å
C ×1; neighbours 3 F at 1.31–1.33 Å, 1 S at 1.84 Å
C ×1; neighbours 3 F at 1.31 Å, 1 S at 1.84 Å
C ×1; neighbours 2 F at 1.38 Å, 1 S at 1.81 Å
C ×1; neighbours 3 F at 1.32 Å, 1 S at 1.84 Å
S ×1; neighbours 3 O at 1.41–1.51 Å, 1 C at 1.84 Å
S ×1; neighbours 3 O at 1.41–1.52 Å, 1 C at 1.84 Å
S ×1; neighbours 3 O at 1.42–1.56 Å, 1 C at 1.81 Å
S ×1; neighbours 3 O at 1.41–1.53 Å, 1 C at 1.84 Å
O ×1; neighbours 1 S at 1.51 Å, 1 Mg at 2.00 Å
O ×1; neighbours 1 H at 1.01 Å, 1 S at 1.52 Å
O ×1; neighbours 1 H at 0.98 Å, 1 S at 1.56 Å
O ×1; neighbours 1 H at 1.00 Å, 1 S at 1.53 Å
O ×1; neighbours 1 S at 1.44 Å
O ×1; neighbours 1 S at 1.41 Å
O ×1; neighbours 1 S at 1.44 Å
O ×1; neighbours 1 S at 1.42 Å
O ×1; neighbours 1 S at 1.41 Å
O ×1; neighbours 1 S at 1.45 Å, 1 Mg at 1.99 Å
O ×1; neighbours 1 S at 1.42 Å
O ×1; neighbours 1 S at 1.41 Å
F ×1; neighbours 1 C at 1.33 Å
F ×1; neighbours 1 C at 1.31 Å
F ×1; neighbours 1 C at 1.38 Å
F ×1; neighbours 1 C at 1.32 Å
F ×1; neighbours 1 C at 1.32 Å
F ×1; neighbours 1 C at 1.32 Å
F ×1; neighbours 1 C at 1.38 Å
F ×1; neighbours 1 C at 1.32 Å
F ×1; neighbours 1 C at 1.31 Å
F ×1; neighbours 1 C at 1.31 Å
F ×1; neighbours 1 H at 0.97 Å, 1 Mg at 1.92 Å
F ×1; neighbours 1 C at 1.33 Å
Volume 484.3 Å³ per formula unit, formation energy -1237 kcal/mol

### MgH4C4S4O12F12
Space group P1 (No. 1), 37 atoms in the conventional cell
Cell: a = 5.774 Å, b = 8.182 Å, c = 10.696 Å, α = 88.80 °, β = 87.27 °, γ = 81.03 °
Mg ×1; neighbours 4 O at 1.89–2.07 Å, 1 F at 2.17 Å
H ×1; neighbours 1 O at 0.99 Å
H ×1; neighbours 1 O at 0.99 Å
H ×1; neighbours 1 O at 1.00 Å
H ×1; neighbours 1 O at 0.96 Å
C ×1; neighbours 3 F at 1.32 Å, 1 S at 1.84 Å
C ×1; neighbours 3 F at 1.32 Å, 1 S at 1.84 Å
C ×1; neighbours 3 F at 1.31–1.36 Å, 1 S at 1.89 Å
C ×1; neighbours 3 F at 1.32 Å, 1 S at 1.84 Å
S ×1; neighbours 3 O at 1.41–1.54 Å, 1 C at 1.84 Å
S ×1; neighbours 3 O at 1.41–1.53 Å, 1 C at 1.84 Å
S ×1; neighbours 2 O at 1.50–1.64 Å, 1 C at 1.89 Å
S ×1; neighbours 3 O at 1.43–1.47 Å, 1 C at 1.84 Å
O ×1; neighbours 1 H at 0.99 Å, 1 S at 1.54 Å
O ×1; neighbours 1 H at 0.99 Å, 1 S at 1.53 Å
O ×1; neighbours 1 H at 1.00 Å, 1 S at 1.64 Å, 1 Mg at 2.07 Å
O ×1; neighbours 1 S at 1.43 Å
O ×1; neighbours 1 S at 1.42 Å
O ×1; neighbours 1 S at 1.43 Å
O ×1; neighbours 1 H at 0.96 Å, 1 Mg at 1.89 Å
O ×1; neighbours 1 S at 1.44 Å
O ×1; neighbours 1 S at 1.41 Å
O ×1; neighbours 1 S at 1.41 Å
O ×1; neighbours 1 S at 1.50 Å, 1 Mg at 1.96 Å
O ×1; neighbours 1 S at 1.47 Å, 1 Mg at 1.97 Å
F ×1; neighbours 1 C at 1.32 Å
F ×1; neighbours 1 C at 1.32 Å
F ×1; neighbours 1 C at 1.31 Å
F ×1; neighbours 1 C at 1.33 Å
F ×1; neighbours 1 C at 1.33 Å
F ×1; neighbours 1 C at 1.32 Å
F ×1; neighbours 1 C at 1.36 Å, 1 Mg at 2.17 Å
F ×1; neighbours 1 C at 1.32 Å
F ×1; neighbours 1 C at 1.32 Å
F ×1; neighbours 1 C at 1.33 Å
F ×1; neighbours 1 C at 1.31 Å
F ×1; neighbours 1 C at 1.32 Å
Volume 498.6 Å³ per formula unit, formation energy -1255 kcal/mol

### MnH16C4NO2F4
Space group C2/c (No. 15), 112 atoms in the conventional cell
Cell: a = 15.946 Å, b = 5.460 Å, c = 10.606 Å, β = 96.94 °
Mn ×4; neighbours 4 F at 1.82–1.88 Å, 2 O at 2.23 Å
H ×8; neighbours 1 O at 0.98 Å
H ×8; neighbours 1 O at 0.98 Å
H ×8; neighbours 1 C at 1.09 Å
H ×8; neighbours 1 C at 1.08 Å
H ×8; neighbours 1 C at 1.09 Å
H ×8; neighbours 1 C at 1.09 Å
H ×8; neighbours 1 C at 1.09 Å
H ×8; neighbours 1 C at 1.09 Å
C ×8; neighbours 3 H at 1.08 Å, 1 N at 1.49 Å
C ×8; neighbours 3 H at 1.09 Å, 1 N at 1.49 Å
N ×4; neighbours 4 C at 1.49 Å
O ×8; neighbours 2 H at 0.98 Å, 1 Mn at 2.23 Å
F ×8; neighbours 1 Mn at 1.82 Å
F ×8; neighbours 1 Mn at 1.88 Å
Volume 229.2 Å³ per formula unit, formation energy -561 kcal/mol

### MoH14C6N2O4F2
Space group C2/c (No. 15), 116 atoms in the conventional cell
Cell: a = 12.209 Å, b = 7.823 Å, c = 11.395 Å, β = 100.28 °
Mo ×4; neighbours 4 O at 1.70–2.23 Å, 2 F at 1.91 Å
H ×8; neighbours 1 C at 1.09 Å
H ×8; neighbours 1 C at 1.08 Å
H ×8; neighbours 1 C at 1.09 Å
H ×8; neighbours 1 C at 1.09 Å
H ×8; neighbours 1 C at 1.09 Å
H ×8; neighbours 1 C at 1.09 Å
H ×8; neighbours 1 C at 1.09 Å
C ×8; neighbours 1 H at 1.09 Å, 1 O at 1.26 Å, 1 N at 1.31 Å
C ×8; neighbours 3 H at 1.08 Å, 1 N at 1.46 Å
C ×8; neighbours 3 H at 1.09 Å, 1 N at 1.46 Å
N ×8; neighbours 3 C at 1.31–1.46 Å
O ×8; neighbours 1 Mo at 1.70 Å
O ×8; neighbours 1 C at 1.26 Å, 1 Mo at 2.23 Å
F ×8; neighbours 1 Mo at 1.91 Å
Volume 267.7 Å³ per formula unit, formation energy -448 kcal/mol

### C3H12F3N
Space group Pnma (No. 62), 76 atoms in the conventional cell
Cell: a = 10.305 Å, b = 9.588 Å, c = 6.289 Å
H ×8; neighbours 1 C at 1.09 Å
H ×8; neighbours 1 F at 0.98 Å
H ×8; neighbours 1 C at 1.09 Å
H ×4; neighbours 1 N at 1.04 Å
H ×8; neighbours 1 C at 1.09 Å
H ×8; neighbours 1 C at 1.09 Å
H ×4; neighbours 1 C at 1.09 Å
C ×8; neighbours 3 H at 1.09 Å, 1 N at 1.48 Å
C ×4; neighbours 3 H at 1.09 Å, 1 N at 1.48 Å
N ×4; neighbours 1 H at 1.04 Å, 3 C at 1.48 Å
F ×8; neighbours 1 H at 0.98 Å
F ×4
Volume 155.4 Å³ per formula unit, formation energy -303 kcal/mol

### C3H14F5N
Space group P-1 (No. 2), 46 atoms in the conventional cell
Cell: a = 6.340 Å, b = 6.721 Å, c = 9.936 Å, α = 82.23 °, β = 71.66 °, γ = 86.24 °
H ×2; neighbours 1 C at 1.09 Å
H ×2; neighbours 1 C at 1.08 Å
H ×2; neighbours 1 F at 0.97 Å
H ×2; neighbours 1 C at 1.08 Å
H ×2; neighbours 1 F at 0.96 Å
H ×2; neighbours 1 C at 1.09 Å
H ×2; neighbours 1 C at 1.09 Å
H ×2; neighbours 1 F at 1.00 Å
H ×2; neighbours 1 N at 1.02 Å
H ×2; neighbours 1 C at 1.09 Å
H ×2; neighbours 1 C at 1.08 Å
H ×2; neighbours 1 C at 1.09 Å
H ×2; neighbours 1 C at 1.08 Å
H ×2; neighbours 1 F at 0.95 Å
C ×2; neighbours 3 H at 1.08 Å, 1 N at 1.48 Å
C ×2; neighbours 3 H at 1.08 Å, 1 N at 1.48 Å
C ×2; neighbours 3 H at 1.08 Å, 1 N at 1.48 Å
N ×2; neighbours 1 H at 1.02 Å, 3 C at 1.48 Å
F ×2; neighbours 1 H at 0.97 Å
F ×2
F ×2; neighbours 1 H at 1.00 Å
F ×2; neighbours 1 H at 0.96 Å
F ×2; neighbours 1 H at 0.95 Å
Volume 199.0 Å³ per formula unit, formation energy -461 kcal/mol